# CsF with fluorides of the 4d metals (computed, ±6 kJ/mol)

| element | reaction | energy per formula unit of product (kJ/mol) | change in volume (%) |
| --- | --- | --- | --- |
| Zr | ZrF4 + 2 CsF = Cs2ZrF6 | -153 | 4.0 |
| Tc | TcF4 + 2 CsF = Cs2TcF6 | -304 | -6.5 |
| Pd | PdF4 + 2 CsF = Cs2PdF6 | -285 | 5.4 |

* * *

# ZrF4 with fluorides of the alkali metals

element  reaction                energy per formula unit of product (kJ/mol)  change in volume (%)
Li       2 LiF + ZrF4 → Li2ZrF6  -26                                          3.9
Na       2 NaF + ZrF4 → Na2ZrF6  -68                                          9.7
K        2 KF + ZrF4 → K2ZrF6    -124                                         -4.5
Rb       2 RbF + ZrF4 → Rb2ZrF6  -129                                         3.4
Cs       2 CsF + ZrF4 → Cs2ZrF6  -153                                         4.0

* * *

# RbF with fluorides of the 3d metals (±5 kJ/mol)

| element | reaction | energy per formula unit of product (kJ/mol) | change in volume (%) |
| --- | --- | --- | --- |
| Mn | MnF2 + 2 RbF = Rb2MnF4 | -64 | -3.8 |
| Fe | FeF2 + 2 RbF = Rb2FeF4 | -68 | -4.0 |
| Co | CoF2 + 2 RbF = Rb2CoF4 | -69 | -5.7 |
| Ni | NiF2 + 2 RbF = Rb2NiF4 | -71 | -6.9 |
| Cu | CuF2 + 2 RbF = Rb2CuF4 | -67 | -5.0 |
| Zn | ZnF2 + 2 RbF = Rb2ZnF4 | -68 | -6.1 |